Relaxed crystal structures (calculated, from a machine-learned potential, ±0.7 kcal/mol per atom)

AgTcO2
Space group C2 (No. 5), 32 atoms in the conventional cell
Cell: a = 11.147 Å, b = 6.424 Å, c = 6.480 Å, β = 125.05 °
Tc ×4; neighbours 6 O at 2.10 Å
Tc ×2; neighbours 6 O at 2.10 Å
Tc ×2; neighbours 6 O at 2.10 Å
Ag ×4; neighbours 6 O at 2.49–2.51 Å
Ag ×2; neighbours 6 O at 2.49 Å
Ag ×2; neighbours 6 O at 2.49 Å
O ×4; neighbours 3 Tc at 2.10 Å, 3 Ag at 2.49 Å
O ×4; neighbours 3 Tc at 2.10 Å, 3 Ag at 2.49 Å
O ×4; neighbours 3 Tc at 2.10 Å, 3 Ag at 2.49–2.51 Å
O ×4; neighbours 3 Tc at 2.10 Å, 3 Ag at 2.49 Å
Volume 47.5 Å³ per formula unit, formation energy -59 kcal/mol

AgTcO4
Space group I4_1/a (No. 88), 24 atoms in the conventional cell
Cell: a = 5.290 Å, c = 11.696 Å
Tc ×4; neighbours 4 O at 1.72 Å
Ag ×4; neighbours 8 O at 2.51–2.59 Å
O ×16; neighbours 1 Tc at 1.72 Å, 2 Ag at 2.51–2.59 Å
Volume 81.8 Å³ per formula unit, formation energy -152 kcal/mol
Same arrangement of atoms: ZrGeO4, TiSiO4, LiBiF4, BiAsO4